Isostructural LiG2OF3, G = Mn, Fe, Co and Ni, Pnma (No. 62) (computed, from a machine-learned potential, ±0.03 eV/atom)

compound: LiMn2OF3, LiFe2OF3, LiCo2OF3, LiNi2OF3
a (Å): 10.498, 10.217, 10.152, 10.044
b (Å): 6.226, 6.084, 5.995, 5.876
c (Å): 5.139, 5.089, 5.013, 4.948
formation energy (eV/atom): -2.707, -2.317, -2.176, -2.133